Relaxed crystal structure (computed, from a machine-learned potential, ±0.05 eV/atom)

NaPd2Zn
Space group Fm-3m (No. 225), 16 atoms in the conventional cell
Cell: a = 6.202 Å
Na ×4 at 0.5000 0.5000 0.0000
Zn ×4 at 0.5000 0.0000 0.0000
Pd ×8 at 0.2500 0.7500 0.7500
Volume 59.6 Å³ per formula unit, formation energy −0.275 eV/atom